# Polymorphs of Mg2Bi3O8 (calculated, ±2 kcal/mol)

a) C2, 187.7 Å³ per formula unit, energy above the lowest 27.8 kcal/mol; a = 10.456 Å, b = 6.894 Å, c = 5.686 Å, β = 113.7 °
   Mg: 4 O at 1.97–2.08 Å
   Bi: 6 O at 2.05–2.51 Å
   O: 1 Mg at 1.97–2.08 Å, 2 to 3 Bi at 2.05–2.51 Å

b) P1, 176.8 Å³ per formula unit, energy above the lowest 0.0 kcal/mol; a = 6.697 Å, b = 6.719 Å, c = 8.512 Å, α = 82.7 °, β = 80.5 °, γ = 69.8 °
   Mg: 4 to 5 O at 1.92–2.45 Å
   Bi: 5 to 7 O at 2.02–2.92 Å
   O: 1 to 4 Bi at 2.02–2.92 Å, 0 to 2 Mg at 1.92–2.45 Å

# Crystal structures (±0.05 eV/atom)

### LiMg6BiO8
Space group P4/mmm (No. 123), 16 atoms in the conventional cell
Cell: a = 4.374 Å, c = 8.726 Å
Li ×1; neighbours 6 O at 2.07–2.19 Å
Mg ×1; neighbours 6 O at 2.19–2.21 Å
Mg ×1; neighbours 6 O at 2.15–2.19 Å
Mg ×4; neighbours 6 O at 1.95–2.41 Å
Bi ×1; neighbours 6 O at 2.19–2.30 Å
O ×2; neighbours 1 Li at 2.07 Å, 4 Mg at 2.19 Å, 1 Bi at 2.30 Å
O ×2; neighbours 6 Mg at 2.15–2.21 Å
O ×2; neighbours 4 Mg at 1.95–2.19 Å, 2 Li at 2.19 Å
O ×2; neighbours 4 Mg at 2.19–2.41 Å, 2 Bi at 2.19 Å
Volume 166.9 Å³ per formula unit, formation energy -2.528 eV/atom

---

### Sr4MgFe4O11
Space group P1 (No. 1), 20 atoms in the conventional cell
Cell: a = 5.524 Å, b = 6.774 Å, c = 7.343 Å, α = 100.67 °, β = 101.16 °, γ = 95.13 °
Sr ×1; neighbours 9 O at 2.41–3.14 Å
Sr ×1; neighbours 9 O at 2.41–3.14 Å
Sr ×1; neighbours 7 O at 2.36–2.92 Å
Sr ×1; neighbours 10 O at 2.46–3.33 Å
Mg ×1; neighbours 5 O at 1.91–2.25 Å
Fe ×1; neighbours 5 O at 1.87–2.14 Å
Fe ×1; neighbours 6 O at 1.89–2.25 Å
Fe ×1; neighbours 5 O at 1.86–2.24 Å
Fe ×1; neighbours 5 O at 1.86–2.16 Å
O ×1; neighbours 2 Fe at 1.94–1.96 Å, 1 Mg at 2.25 Å, 2 Sr at 2.61–2.69 Å
O ×1; neighbours 2 Fe at 1.94–2.14 Å, 1 Mg at 2.04 Å, 2 Sr at 2.58–2.92 Å
O ×1; neighbours 2 Fe at 1.86–2.11 Å, 4 Sr at 2.36–3.27 Å
O ×1; neighbours 2 Fe at 1.94–1.97 Å, 3 Sr at 2.50–2.73 Å
O ×1; neighbours 2 Fe at 1.87–2.24 Å, 1 Mg at 2.10 Å, 2 Sr at 2.64–2.70 Å
O ×1; neighbours 1 Mg at 1.96 Å, 2 Fe at 2.07–2.16 Å, 3 Sr at 2.66–2.83 Å
O ×1; neighbours 2 Fe at 1.86–1.99 Å, 4 Sr at 2.44–3.33 Å
O ×1; neighbours 2 Fe at 1.99–2.25 Å, 4 Sr at 2.43–2.68 Å
O ×1; neighbours 2 Fe at 1.91–1.93 Å, 4 Sr at 2.62–2.84 Å
O ×1; neighbours 2 Fe at 1.88–2.13 Å, 4 Sr at 2.52–3.02 Å
O ×1; neighbours 1 Fe at 1.89 Å, 1 Mg at 1.91 Å, 3 Sr at 2.41–3.14 Å
Volume 262.7 Å³ per formula unit, formation energy -2.397 eV/atom

---

### Hf2MoRh
Space group Fm-3m (No. 225), 16 atoms in the conventional cell
Cell: a = 6.507 Å
Hf ×8; neighbours 4 Rh at 2.82 Å, 4 Mo at 2.82 Å, 6 Hf at 3.25 Å
Mo ×4; neighbours 8 Hf at 2.82 Å, 6 Rh at 3.25 Å
Rh ×4; neighbours 8 Hf at 2.82 Å, 6 Mo at 3.25 Å
Volume 68.9 Å³ per formula unit, formation energy -0.514 eV/atom

---

### Tm12Fe2Pb3
Space group I4/mmm (No. 139), 34 atoms in the conventional cell
Cell: a = 9.444 Å, c = 9.820 Å
Tm ×16; neighbours 1 Fe at 2.88 Å, 3 Pb at 3.14–3.68 Å, 10 Tm at 3.30–4.66 Å
Tm ×8; neighbours 2 Fe at 2.86 Å, 10 Tm at 3.40–3.73 Å, 3 Pb at 3.41–4.04 Å
Fe ×4; neighbours 1 Fe at 2.21 Å, 8 Tm at 2.86–2.88 Å
Pb ×4; neighbours 12 Tm at 3.19–3.68 Å
Pb ×2; neighbours 12 Tm at 3.14–4.04 Å
Volume 437.9 Å³ per formula unit, formation energy -0.302 eV/atom

---

### LaPr3Al4O12
Space group P-42m (No. 111), 20 atoms in the conventional cell
Cell: a = 5.284 Å, c = 7.550 Å
La ×1; neighbours 12 O at 2.50–2.85 Å
Pr ×1; neighbours 12 O at 2.47–2.85 Å
Pr ×1; neighbours 12 O at 2.48–2.85 Å
Pr ×1; neighbours 12 O at 2.48–2.82 Å
Al ×4; neighbours 6 O at 1.88–1.90 Å
O ×4; neighbours 2 Al at 1.89 Å, 3 Pr at 2.48–2.85 Å, 1 La at 2.85 Å
O ×4; neighbours 2 Al at 1.89 Å, 3 Pr at 2.47–2.85 Å, 1 La at 2.50 Å
O ×2; neighbours 2 Al at 1.88 Å, 4 Pr at 2.64 Å
O ×2; neighbours 2 Al at 1.90 Å, 2 Pr at 2.64 Å, 2 La at 2.64 Å
Volume 210.8 Å³ per formula unit, formation energy -3.722 eV/atom

---

### SmSbTe3
Space group R3m (No. 160), 15 atoms in the conventional cell
Cell: a = 4.318 Å, c = 30.727 Å
Sm ×3; neighbours 6 Te at 3.02–3.18 Å, 6 Sm at 4.32 Å
Sb ×3; neighbours 6 Te at 2.97–3.26 Å
Te ×3; neighbours 3 Sm at 3.02 Å
Te ×3; neighbours 3 Sb at 2.97 Å
Te ×3; neighbours 3 Sm at 3.18 Å, 3 Sb at 3.26 Å
Volume 165.4 Å³ per formula unit, formation energy -0.831 eV/atom

# Polymorphs of MgBi4O10 (±10 kJ/mol)

A) Cm, 235.2 Å³ per formula unit, energy above the lowest 57.2 kJ/mol; a = 10.436 Å, b = 4.138 Å, c = 10.942 Å, β = 95.4 °
   Mg: 6 O at 1.96–2.27 Å
   Bi: 6 O at 1.96–2.81 Å
   O: 2 to 3 Bi at 1.96–2.81 Å, 0 to 2 Mg at 1.96–2.27 Å

B) P1, 211.9 Å³ per formula unit, energy above the lowest 0.0 kJ/mol; a = 4.092 Å, b = 5.668 Å, c = 9.854 Å, α = 80.7 °, β = 82.3 °, γ = 70.6 °
   Mg: 6 O at 2.08–2.34 Å
   Bi: 6 O at 1.98–2.49 Å
   O: 2 to 3 Bi at 1.98–2.49 Å, 0 to 2 Mg at 2.08–2.34 Å

# Polymorphs of MgBi4O8 (±2 kcal/mol)

1) P-1, 194.3 Å³ per formula unit, relative energy 0.0 kcal/mol; a = 6.213 Å, b = 6.233 Å, c = 6.430 Å, α = 110.8 °, β = 111.7 °, γ = 104.6 °
   Mg: 6 O at 2.08–2.12 Å
   Bi: 6 O at 2.10–2.71 Å
   O: 0 to 1 Mg at 2.08–2.12 Å, 3 Bi at 2.10–2.71 Å

2) P1, 200.0 Å³ per formula unit, relative energy 14.2 kcal/mol; a = 5.774 Å, b = 5.854 Å, c = 6.511 Å, α = 69.9 °, β = 79.7 °, γ = 76.8 °
   Mg: 4 O at 1.95–2.01 Å
   Bi: 5 to 6 O at 2.05–2.88 Å
   O: 2 to 4 Bi at 2.05–2.88 Å, 0 to 1 Mg at 1.95–2.01 Å

3) P1, 210.3 Å³ per formula unit, relative energy 32.6 kcal/mol; a = 6.208 Å, b = 6.466 Å, c = 6.666 Å, α = 102.2 °, β = 109.2 °, γ = 114.5 °
   Mg: 5 O at 2.05–2.18 Å
   Bi: 5 to 6 O at 2.02–2.86 Å
   O: 2 to 3 Bi at 2.02–2.86 Å, 0 to 1 Mg at 2.05–2.18 Å